Lowest-energy products of mixtures of solids, 0 K (computed, from a machine-learned potential)

SiSe2 + Hg: no products of lower energy found

TbCl3 + Mg: no products of lower energy found

2 PbO2 + Ir -> IrO2 + 2 PbO
Formation energies (kJ/mol): PbO2 −271.6; Ir 0.0; IrO2 −249.7; PbO −217.4.
ΔE = 1×(−249.7) + 2×(−217.4) − 2×(−271.6) − 1×(0.0) ≈ −141 ± 13 kJ/mol

Ag2Te + OsTe2: no products of lower energy found

* * *

SbCl3 + RhCl3: no products of lower energy found

CeO2 + K2O: no products of lower energy found

ThI4 + Tc: no products of lower energy found

GeS2 + 4 Na → Ge + 2 Na2S
Formation energies (kcal/mol): GeS2 -30.5; Na 0.0; Ge 0.0; Na2S -88.8.
ΔE = 1×(0.0) + 2×(-88.8) − 1×(-30.5) − 4×(0.0) ≈ -147 ± 6 kcal/mol

HfF4 + Zn: no products of lower energy found

Gd2O3 + Pb: no products of lower energy found

NaBr + Pm: no products of lower energy found

CO2 + 4 Na → C + 2 Na2O
Formation energies (kcal/mol): CO2 -102; Na 0; C 0; Na2O -99.
ΔE = 1×(0) + 2×(-99) − 1×(-102) − 4×(0) = -96 ± 3 kcal/mol

3 TiO2 + 4 Gd → 3 Ti + 2 Gd2O3
Formation energies (kcal/mol): TiO2 -227; Gd 0; Ti 0; Gd2O3 -440.
ΔE = 3×(0) + 2×(-440) − 3×(-227) − 4×(0) = -199 ± 6 kcal/mol

PrI3 + HgI2: no products of lower energy found

* * *

NaBr + Rh: no products of lower energy found

2 RuF4 + 4 KF = K3RuF6 + KRuF6
Formation energies (kcal/mol): RuF4 −189.8; KF −135.8; K3RuF6 −582.0; KRuF6 −392.0.
ΔE = 1×(−582.0) + 1×(−392.0) − 2×(−189.8) − 4×(−135.8) ≈ −51 ± 3 kcal/mol

6 PdSe + 5 Ti = 2 TiPd3 + 3 TiSe2
Formation energies (kcal/mol): PdSe −18; Ti 0; TiPd3 −63; TiSe2 −85.
ΔE = 2×(−63) + 3×(−85) − 6×(−18) − 5×(0) = −273 ± 15 kcal/mol

Np2S5 + Ho2S3: no products of lower energy found

ThI4 + AcI3: no products of lower energy found

As2Te3 + 2 Gd = 2 As + Gd2Te3
Formation energies (kcal/mol): As2Te3 −1; Gd 0; As 0; Gd2Te3 −189.
ΔE = 2×(0) + 1×(−189) − 1×(−1) − 2×(0) = −188 ± 6 kcal/mol

* * *

3 UCl6 + 2 Ru → 2 RuCl3 + 3 UCl4   -80 ± 10 kcal/mol
Dy2O3 + Pr: no products of lower energy found
6 CuSe + 4 Bi → Bi4Se3 + 3 Cu2Se   -22 ± 14 kcal/mol
Lu2O3 + Mn: no products of lower energy found
SnCl2 + NiCl2: no products of lower energy found
DyCl3 + NiCl2: no products of lower energy found
13 PtI4 + 13 SnI2 → 10 PtI3 + 12 SnI4 + Pt3Sn   -92 ± 7 kcal/mol
NiF2 + Xe: no products of lower energy found